## Crystal structures (computed, machine-learned potential, ±3 kJ/mol per atom)

### SF6
Space group P-1 (No. 2), 21 atoms in the conventional cell
Cell: a = 4.734 Å, b = 7.940 Å, c = 8.001 Å, α = 61.07 °, β = 85.27 °, γ = 85.26 °
S ×1; neighbours 6 F at 1.56 Å
S ×2; neighbours 6 F at 1.56 Å
F ×2; neighbours 1 S at 1.56 Å
F ×2; neighbours 1 S at 1.56 Å
F ×2; neighbours 1 S at 1.56 Å
F ×2; neighbours 1 S at 1.56 Å
F ×2; neighbours 1 S at 1.56 Å
F ×2; neighbours 1 S at 1.56 Å
F ×2; neighbours 1 S at 1.56 Å
F ×2; neighbours 1 S at 1.56 Å
F ×2; neighbours 1 S at 1.56 Å
Volume 87.3 Å³ per formula unit, formation energy -1270 kJ/mol

### SF6
Space group Im-3m (No. 229), 14 atoms in the conventional cell
Cell: a = 5.760 Å
S ×2; neighbours 6 F at 1.56 Å
F ×12; neighbours 1 S at 1.56 Å
Volume 95.6 Å³ per formula unit, formation energy -1266 kJ/mol